## Relaxed crystal structures (calculated, ±0.05 eV per atom)

### LuPd2Zn
Space group Fm-3m (No. 225), 16 atoms in the conventional cell
Cell: a = 6.442 Å
Lu ×4 at 0.5000 0.5000 0.5000; neighbours 8 Pd at 2.79 Å, 6 Zn at 3.22 Å, 12 Lu at 4.56 Å
Zn ×4 at 0.0000 0.0000 0.0000; neighbours 8 Pd at 2.79 Å, 6 Lu at 3.22 Å
Pd ×8 at 0.7500 0.2500 0.7500; neighbours 4 Zn at 2.79 Å, 4 Lu at 2.79 Å, 6 Pd at 3.22 Å
Volume 66.8 Å³ per formula unit, formation energy -3.26 eV per formula unit
Same arrangement of atoms: LiYbPd2, SmAg2Al, DyZrRu2, MgPaRh2

### PmLu3
Space group P6_3/mmc (No. 194), 8 atoms in the conventional cell
Cell: a = 7.090 Å, c = 5.600 Å
Pm ×2 at 0.3333 0.6667 0.7500; neighbours 12 Lu at 3.48–3.54 Å, 6 Pm at 4.96 Å
Lu ×6 at 0.1652 0.3305 0.2500; neighbours 8 Lu at 3.46–3.58 Å, 4 Pm at 3.48–3.54 Å
Volume 121.9 Å³ per formula unit, formation energy 0.05 eV per formula unit
Same arrangement of atoms: TiPt3, Mg3Er, Pu3Th

### PmLuTl2
Space group Fm-3m (No. 225), 16 atoms in the conventional cell
Cell: a = 7.502 Å
Pm ×4 at 0.0000 0.0000 0.0000; neighbours 8 Tl at 3.25 Å, 6 Lu at 3.75 Å
Lu ×4 at 0.0000 0.5000 0.0000; neighbours 8 Tl at 3.25 Å, 6 Pm at 3.75 Å
Tl ×8 at 0.7500 0.2500 0.2500; neighbours 4 Lu at 3.25 Å, 4 Pm at 3.25 Å
Volume 105.6 Å³ per formula unit, formation energy -2.02 eV per formula unit
Same arrangement of atoms: CaYPt2, CaLaCd2, Mg2AcNd, EuAu2Sn

### PmLuZn2
Space group Fm-3m (No. 225), 16 atoms in the conventional cell
Cell: a = 7.103 Å
Pm ×4 at 0.0000 0.5000 0.0000; neighbours 8 Zn at 3.08 Å, 6 Lu at 3.55 Å
Lu ×4 at 0.5000 0.0000 0.5000; neighbours 8 Zn at 3.08 Å, 6 Pm at 3.55 Å
Zn ×8 at 0.7500 0.7500 0.7500; neighbours 4 Pm at 3.08 Å, 4 Lu at 3.08 Å
Volume 89.6 Å³ per formula unit, formation energy -1.35 eV per formula unit
Same arrangement of atoms: DyTmCu2, MgLaHg2, LaYHg2, CaSmZn2

### PrLu3
Space group P6_3/mmc (No. 194), 8 atoms in the conventional cell
Cell: a = 7.109 Å, c = 5.616 Å
Pr ×2 at 0.3333 0.6667 0.7500; neighbours 12 Lu at 3.49–3.55 Å, 6 Pr at 4.97 Å
Lu ×6 at 0.1649 0.3299 0.2500; neighbours 8 Lu at 3.47–3.59 Å, 4 Pr at 3.49–3.55 Å
Volume 122.9 Å³ per formula unit, formation energy 0.06 eV per formula unit
Same arrangement of atoms: WTc3, YbAu3, ThHf3, PuPt3

### PrLu3S6
Space group P2_1/m (No. 11), 20 atoms in the conventional cell
Cell: a = 10.857 Å, b = 3.900 Å, c = 11.112 Å, β = 108.92 °
Pr ×2 at 0.0500 0.7500 0.1959; neighbours 8 S at 2.87–2.99 Å
Lu ×2 at 0.6799 0.7500 0.0006; neighbours 7 S at 2.64–2.85 Å
Lu ×2 at 0.4424 0.7500 0.3333; neighbours 6 S at 2.61–2.71 Å
Lu ×2 at 0.1610 0.7500 0.5873; neighbours 6 S at 2.60–2.72 Å
S ×2 at 0.4792 0.7500 0.1125; neighbours 4 Lu at 2.61–2.84 Å
S ×2 at 0.8028 0.7500 0.2507; neighbours 3 Lu at 2.60–2.67 Å, 1 Pr at 2.94 Å
S ×2 at 0.3929 0.7500 0.5575; neighbours 4 Lu at 2.64–2.71 Å
S ×2 at 0.9176 0.7500 0.5923; neighbours 3 Lu at 2.66–2.72 Å, 2 Pr at 2.99 Å
S ×2 at 0.7331 0.7500 0.7710; neighbours 3 Lu at 2.71–2.79 Å, 2 Pr at 2.99 Å
S ×2 at 0.1202 0.7500 0.9645; neighbours 2 Lu at 2.85 Å, 3 Pr at 2.87–2.91 Å
Volume 222.5 Å³ per formula unit, formation energy -23.91 eV per formula unit

## Relaxed crystal structures (±3 kJ/mol per atom)

### Pr4Lu11S22
Space group C2/m (No. 12), 74 atoms in the conventional cell
Cell: a = 38.421 Å, b = 3.875 Å, c = 11.151 Å, β = 91.53 °
Pr ×4 at 0.1046 0.0000 0.5124
Pr ×4 at 0.3676 0.0000 0.8501
Lu ×4 at 0.2977 0.5000 0.5592
Lu ×4 at 0.4618 0.0000 0.7696
Lu ×4 at 0.1580 0.5000 0.8003
Lu ×4 at 0.2641 0.0000 0.8524
Lu ×4 at 0.0701 0.0000 0.8605
Lu ×2 at 0.0000 0.0000 0.5000
S ×4 at 0.0873 0.0000 0.2545
S ×4 at 0.1889 0.0000 0.1906
S ×4 at 0.2800 0.0000 0.0908
S ×4 at 0.4438 0.0000 0.9921
S ×4 at 0.1353 0.0000 0.9517
S ×4 at 0.0929 0.5000 0.7126
S ×4 at 0.4534 0.0000 0.5300
S ×4 at 0.3500 0.0000 0.5932
S ×4 at 0.1691 0.0000 0.6512
S ×4 at 0.0081 0.0000 0.7408
S ×4 at 0.2548 0.0000 0.6200
Volume 829.8 Å³ per formula unit, formation energy -8553 kJ/mol

---

### PrLuS3
Space group Cmcm (No. 63), 20 atoms in the conventional cell
Cell: a = 3.770 Å, b = 12.728 Å, c = 9.703 Å
Pr ×4 at 0.5000 0.5000 0.5000
Lu ×4 at 0.5000 0.2535 0.7500
S ×4 at 0.0000 0.1066 0.7500
S ×8 at 0.0000 0.3504 0.5798
Volume 116.4 Å³ per formula unit, formation energy -1085 kJ/mol